## Relaxed crystal structure (computed, machine-learned potential, ±0.7 kcal/mol per atom)

### SmCl3O12
Space group R3c (No. 161), 96 atoms in the conventional cell
Cell: a = 8.201 Å, c = 24.833 Å
Sm ×6 at 0.3333 0.6667 0.7260; neighbours 9 O at 2.39–2.48 Å, 6 Cl at 3.08–3.71 Å
Cl ×18 at 0.0104 0.6476 0.8335; neighbours 4 O at 1.40–1.46 Å, 2 Sm at 3.08–3.71 Å
O ×18 at 0.7582 0.8546 0.9879; neighbours 1 Cl at 1.46 Å, 1 Sm at 2.48 Å
O ×18 at 0.0893 0.5874 0.7909; neighbours 1 Cl at 1.45 Å, 1 Sm at 2.39 Å
O ×18 at 0.7337 0.8901 0.8394; neighbours 1 Cl at 1.40 Å
O ×18 at 0.0102 0.5504 0.8827; neighbours 1 Cl at 1.46 Å, 1 Sm at 2.48 Å
Volume 241.1 Å³ per formula unit, formation energy −217 kcal/mol
Same arrangement of atoms: HoCl3O12, DyCl3O12, TmCl3O12, LaCl3O12